## Crystal structures (calculated, from a machine-learned potential, ±0.03 eV per atom)

BaMnF4
Space group Cmc2_1 (No. 36), 24 atoms in the conventional cell
Cell: a = 4.216 Å, b = 15.051 Å, c = 5.936 Å
Ba ×4 at 0.0000 0.6569 0.9490
Mn ×4 at 0.5000 0.5845 0.4966
F ×4 at 0.0000 0.5815 0.5180
F ×4 at 0.5000 0.5373 0.8400
F ×4 at 0.0000 0.7987 0.1959
F ×4 at 0.0000 0.8322 0.7201
Volume 94.2 Å³ per formula unit, formation energy -21.55 eV per formula unit

---

YIO9
Space group P2_1/c (No. 14), 44 atoms in the conventional cell
Cell: a = 6.527 Å, b = 10.814 Å, c = 10.935 Å, β = 118.11 °
Y ×4 at 0.8605 0.4110 0.3359
I ×4 at 0.9239 0.7086 0.2860
O ×4 at 0.8260 0.8116 0.1351
O ×4 at 0.7485 0.7803 0.3531
O ×4 at 0.8189 0.5690 0.1831
O ×4 at 0.1670 0.5785 0.0655
O ×4 at 0.2160 0.7653 0.3412
O ×4 at 0.0384 0.5959 0.4393
O ×4 at 0.3502 0.5178 0.1225
O ×4 at 0.4614 0.5236 0.2554
O ×4 at 0.5715 0.2692 0.3412
Volume 170.2 Å³ per formula unit, formation energy -6.08 eV per formula unit